## Relaxed crystal structures (calculated, ±0.03 eV per atom)

Li2Co3MnO8
Space group P6_3mc (No. 186), 28 atoms in the conventional cell
Cell: a = 5.592 Å, c = 9.008 Å
Li ×2 at 0.3333 0.6667 0.8961; neighbours 4 O at 1.87–1.90 Å
Li ×2 at 0.0000 0.0000 0.9974; neighbours 4 O at 1.72–1.85 Å
Mn ×2 at 0.3333 0.6667 0.4870; neighbours 6 O at 1.91–1.94 Å
Co ×6 at 0.1704 0.8296 0.2133; neighbours 6 O at 1.85–1.93 Å
O ×6 at 0.1660 0.8340 0.5991; neighbours 1 Li at 1.85 Å, 1 Mn at 1.91 Å, 2 Co at 1.93 Å
O ×6 at 0.0395 0.5197 0.3407; neighbours 1 Li at 1.87 Å, 2 Co at 1.89 Å, 1 Mn at 1.94 Å
O ×2 at 0.3333 0.6667 0.1070; neighbours 3 Co at 1.85 Å, 1 Li at 1.90 Å
O ×2 at 0.0000 0.0000 0.3070; neighbours 1 Li at 1.72 Å, 3 Co at 1.85 Å
Volume 122.0 Å³ per formula unit, formation energy -22.62 eV per formula unit
Same arrangement of atoms: Li2MnFe3O8, Li2NiFe3O8, Li2Co3SnO8, Li2Fe3TiO8

Li9Co5Mn2O16
Space group P1 (No. 1), 32 atoms in the conventional cell
Cell: a = 4.875 Å, b = 4.949 Å, c = 11.323 Å, α = 90.31 °, β = 90.56 °, γ = 108.63 °
Li ×1 at 0.9939 0.4968 0.1371; neighbours 6 O at 1.98–2.27 Å
Li ×1 at 0.4819 0.4908 0.2656; neighbours 6 O at 1.92–2.37 Å
Li ×1 at 0.9899 0.4933 0.3812; neighbours 6 O at 2.03–2.15 Å
Li ×1 at 0.5024 0.4964 0.4986; neighbours 6 O at 1.94–2.16 Å
Li ×1 at 0.9949 0.5001 0.6137; neighbours 6 O at 2.01–2.21 Å
Li ×1 at 0.5075 0.5080 0.7409; neighbours 6 O at 1.94–2.20 Å
Li ×1 at 0.0077 0.5048 0.8660; neighbours 6 O at 2.03–2.14 Å
Li ×1 at 0.5108 0.5039 0.9962; neighbours 6 O at 2.03–2.15 Å
Li ×1 at 0.9916 0.0013 0.4990; neighbours 6 O at 1.98–2.09 Å
Mn ×1 at 0.0056 0.0089 0.9966; neighbours 6 O at 1.87–1.93 Å
Mn ×1 at 0.4965 0.9951 0.1298; neighbours 6 O at 1.88–2.18 Å
Co ×1 at 0.9931 0.9920 0.2548; neighbours 6 O at 1.86–2.04 Å
Co ×1 at 0.4915 0.9918 0.3795; neighbours 6 O at 1.87–1.98 Å
Co ×1 at 0.4964 0.0001 0.6223; neighbours 6 O at 1.81–1.96 Å
Co ×1 at 0.0055 0.0044 0.7469; neighbours 6 O at 1.86–1.98 Å
Co ×1 at 0.5089 0.0066 0.8719; neighbours 6 O at 1.89–1.96 Å
O ×1 at 0.2656 0.7868 0.9973; neighbours 2 Mn at 1.93–1.95 Å, 1 Co at 1.96 Å, 3 Li at 2.11–2.27 Å
O ×1 at 0.7670 0.7780 0.1162; neighbours 2 Mn at 1.92–1.96 Å, 1 Co at 2.00 Å, 3 Li at 2.03–2.37 Å
O ×1 at 0.2352 0.7579 0.2589; neighbours 2 Co at 1.90–1.95 Å, 3 Li at 1.98–2.05 Å, 1 Mn at 2.06 Å
O ×1 at 0.7465 0.7698 0.3670; neighbours 2 Co at 1.86–1.91 Å, 4 Li at 1.92–2.12 Å
O ×1 at 0.2877 0.7756 0.5043; neighbours 2 Co at 1.81–1.87 Å, 4 Li at 1.98–2.15 Å
O ×1 at 0.7544 0.7798 0.6331; neighbours 2 Co at 1.87–1.91 Å, 4 Li at 1.94–2.15 Å
O ×1 at 0.2639 0.7848 0.7512; neighbours 3 Co at 1.90–1.96 Å, 3 Li at 2.03–2.21 Å
O ×1 at 0.7673 0.7854 0.8750; neighbours 1 Mn at 1.90 Å, 2 Co at 1.91–1.97 Å, 3 Li at 2.08–2.15 Å
O ×1 at 0.7307 0.2140 0.2511; neighbours 1 Mn at 1.88 Å, 2 Co at 1.93–1.98 Å, 3 Li at 2.04–2.12 Å
O ×1 at 0.2379 0.2156 0.3702; neighbours 2 Co at 1.86–1.91 Å, 4 Li at 1.92–2.12 Å
O ×1 at 0.7164 0.2267 0.5017; neighbours 2 Co at 1.88 Å, 4 Li at 1.94–2.08 Å
O ×1 at 0.2544 0.2234 0.6348; neighbours 2 Co at 1.86 Å, 4 Li at 1.95–2.16 Å
O ×1 at 0.7403 0.2172 0.7492; neighbours 3 Co at 1.89–1.94 Å, 3 Li at 2.06–2.19 Å
O ×1 at 0.2497 0.2258 0.8769; neighbours 1 Mn at 1.91 Å, 2 Co at 1.91–1.98 Å, 3 Li at 2.04–2.20 Å
O ×1 at 0.7681 0.2397 0.9903; neighbours 2 Mn at 1.87–2.18 Å, 1 Co at 1.93 Å, 3 Li at 2.03–2.15 Å
O ×1 at 0.2369 0.2253 0.1227; neighbours 2 Mn at 1.91–1.96 Å, 1 Co at 2.04 Å, 3 Li at 2.06–2.17 Å
Volume 258.8 Å³ per formula unit, formation energy -59.46 eV per formula unit

Li4Co2MnO7
Space group P-1 (No. 2), 28 atoms in the conventional cell
Cell: a = 4.954 Å, b = 7.409 Å, c = 7.424 Å, α = 119.74 °, β = 96.35 °, γ = 102.39 °
Li ×2 at 0.9969 0.7148 0.0757; neighbours 6 O at 1.99–2.11 Å
Li ×2 at 0.9851 0.8444 0.7681; neighbours 6 O at 1.98–2.19 Å
Li ×2 at 0.9985 0.4237 0.6300; neighbours 6 O at 2.04–2.17 Å
Li ×1 at 0.0000 0.0000 0.5000; neighbours 6 O at 1.98–2.11 Å
Li ×1 at 0.5000 0.5000 0.5000; neighbours 6 O at 2.02 Å
Mn ×2 at 0.4996 0.7788 0.9211; neighbours 6 O at 1.84–1.98 Å
Co ×2 at 0.4984 0.3563 0.7831; neighbours 6 O at 1.88–1.96 Å
Co ×2 at 0.5002 0.9262 0.6409; neighbours 6 O at 1.89–1.94 Å
O ×2 at 0.7181 0.8851 0.2062; neighbours 2 Co at 1.92–1.94 Å, 1 Mn at 1.94 Å, 3 Li at 2.07–2.12 Å
O ×2 at 0.7222 0.4560 0.0681; neighbours 1 Mn at 1.89 Å, 2 Co at 1.94–1.96 Å, 3 Li at 2.07–2.13 Å
O ×2 at 0.7204 0.0265 0.9223; neighbours 2 Mn at 1.92–1.98 Å, 1 Co at 1.93 Å, 3 Li at 2.10–2.19 Å
O ×2 at 0.7280 0.6090 0.7981; neighbours 1 Mn at 1.84 Å, 1 Co at 1.91 Å, 4 Li at 1.99–2.17 Å
O ×2 at 0.7151 0.1724 0.6378; neighbours 3 Co at 1.90–1.92 Å, 3 Li at 2.08–2.11 Å
O ×2 at 0.7273 0.7561 0.4924; neighbours 2 Co at 1.88 Å, 4 Li at 1.98–2.07 Å
O ×2 at 0.7304 0.3053 0.3404; neighbours 1 Mn at 1.86 Å, 1 Co at 1.92 Å, 4 Li at 1.98–2.06 Å
Volume 111.7 Å³ per formula unit, formation energy -27.06 eV per formula unit

Li2CoMn3O8
Space group C2/c (No. 15), 56 atoms in the conventional cell
Cell: a = 9.752 Å, b = 5.828 Å, c = 9.928 Å, β = 109.50 °
Li ×8 at 0.1829 0.2597 0.8087; neighbours 4 O at 1.88–1.97 Å
Mn ×4 at 0.5000 0.5000 0.5000; neighbours 6 O at 1.89–1.91 Å
Mn ×4 at 0.5000 0.7367 0.2500; neighbours 6 O at 1.89–1.93 Å
Mn ×4 at 0.0000 0.5000 0.5000; neighbours 6 O at 1.92–2.12 Å
Co ×4 at 0.7500 0.2500 0.0000; neighbours 6 O at 1.92 Å
O ×8 at 0.3874 0.2775 0.8719; neighbours 1 Li at 1.88 Å, 3 Mn at 1.89–2.12 Å
O ×8 at 0.6159 0.0390 0.8757; neighbours 2 Mn at 1.90–1.95 Å, 1 Co at 1.92 Å, 1 Li at 1.95 Å
O ×8 at 0.6210 0.5206 0.3844; neighbours 2 Mn at 1.91–1.93 Å, 1 Co at 1.93 Å, 1 Li at 1.97 Å
O ×8 at 0.6147 0.2512 0.1029; neighbours 2 Mn at 1.91 Å, 1 Co at 1.92 Å, 1 Li at 1.93 Å
Volume 133.0 Å³ per formula unit, formation energy -27.61 eV per formula unit

Li9Co5Mn2O16
Space group Pm (No. 6), 32 atoms in the conventional cell
Cell: a = 5.704 Å, b = 2.806 Å, c = 16.049 Å, β = 90.96 °
Li ×1 at 0.4917 0.5000 0.0133; neighbours 6 O at 1.94–2.36 Å
Li ×1 at 0.7395 0.0000 0.1251; neighbours 6 O at 1.95–2.15 Å
Li ×1 at 0.0221 0.5000 0.2320; neighbours 6 O at 1.92–2.41 Å
Li ×1 at 0.2535 0.0000 0.8754; neighbours 6 O at 1.96–2.12 Å
Li ×1 at 0.0013 0.5000 0.7533; neighbours 6 O at 2.00–2.15 Å
Li ×1 at 0.7503 0.0000 0.6284; neighbours 6 O at 2.02–2.13 Å
Li ×1 at 0.4955 0.5000 0.5047; neighbours 6 O at 2.00–2.10 Å
Li ×1 at 0.2481 0.0000 0.3708; neighbours 6 O at 1.92–2.17 Å
Li ×1 at 0.2622 0.0000 0.1255; neighbours 6 O at 1.97–2.08 Å
Mn ×1 at 0.0021 0.5000 0.0035; neighbours 6 O at 1.75–2.03 Å, 2 Mn at 2.81 Å
Mn ×1 at 0.7499 0.0000 0.3745; neighbours 6 O at 1.85–1.96 Å, 2 Mn at 2.81 Å
Co ×1 at 0.4963 0.5000 0.2476; neighbours 6 O at 1.82–2.06 Å
Co ×1 at 0.9995 0.5000 0.5018; neighbours 6 O at 1.90–1.93 Å
Co ×1 at 0.2487 0.0000 0.6255; neighbours 6 O at 1.90–1.92 Å
Co ×1 at 0.4995 0.5000 0.7492; neighbours 6 O at 1.89–1.93 Å
Co ×1 at 0.7481 0.0000 0.8733; neighbours 6 O at 1.91 Å
O ×1 at 0.7668 0.0000 0.9920; neighbours 1 Co at 1.91 Å, 2 Mn at 1.95 Å, 3 Li at 2.14 Å
O ×1 at 0.9951 0.5000 0.1127; neighbours 1 Mn at 1.75 Å, 5 Li at 1.92–2.08 Å
O ×1 at 0.2750 0.0000 0.2515; neighbours 2 Co at 1.89 Å, 4 Li at 1.92–2.03 Å
O ×1 at 0.5208 0.5000 0.8670; neighbours 3 Co at 1.89–1.91 Å, 3 Li at 2.08–2.36 Å
O ×1 at 0.2708 0.0000 0.7437; neighbours 3 Co at 1.90–1.92 Å, 3 Li at 2.09–2.12 Å
O ×1 at 0.0201 0.5000 0.6197; neighbours 3 Co at 1.90–1.92 Å, 3 Li at 2.09–2.15 Å
O ×1 at 0.7691 0.0000 0.4963; neighbours 2 Co at 1.92 Å, 1 Mn at 1.96 Å, 3 Li at 2.10–2.13 Å
O ×1 at 0.5236 0.5000 0.3755; neighbours 2 Mn at 1.91 Å, 1 Co at 2.06 Å, 3 Li at 2.08–2.11 Å
O ×1 at 0.2244 0.0000 0.9969; neighbours 2 Mn at 1.90 Å, 4 Li at 1.96–2.09 Å
O ×1 at 0.5032 0.5000 0.1340; neighbours 1 Co at 1.82 Å, 5 Li at 1.94–1.97 Å
O ×1 at 0.7373 0.0000 0.2591; neighbours 1 Mn at 1.85 Å, 2 Co at 1.97 Å, 3 Li at 2.15–2.20 Å
O ×1 at 0.9761 0.5000 0.8775; neighbours 2 Co at 1.91 Å, 3 Li at 2.00–2.12 Å, 1 Mn at 2.03 Å
O ×1 at 0.7275 0.0000 0.7537; neighbours 3 Co at 1.91 Å, 3 Li at 2.02–2.10 Å
O ×1 at 0.4767 0.5000 0.6292; neighbours 3 Co at 1.91 Å, 3 Li at 2.00–2.10 Å
O ×1 at 0.2255 0.0000 0.5057; neighbours 3 Co at 1.91–1.92 Å, 3 Li at 2.08–2.17 Å
O ×1 at 0.9797 0.5000 0.3815; neighbours 2 Mn at 1.92 Å, 1 Co at 1.93 Å, 3 Li at 2.09–2.41 Å
Volume 256.9 Å³ per formula unit, formation energy -60.14 eV per formula unit

Li9Co5Mn2O16
Space group P-1 (No. 2), 32 atoms in the conventional cell
Cell: a = 4.851 Å, b = 5.690 Å, c = 9.841 Å, α = 89.01 °, β = 80.67 °, γ = 73.43 °
Li ×1 at 0.5000 0.5000 0.5000; neighbours 6 O at 2.07–2.10 Å
Li ×2 at 0.0035 0.6234 0.3645; neighbours 6 O at 1.92–2.17 Å
Li ×2 at 0.5071 0.7334 0.2259; neighbours 6 O at 1.93–2.34 Å
Li ×2 at 0.0148 0.8619 0.1087; neighbours 6 O at 1.92–2.29 Å
Li ×1 at 0.5000 0.0000 0.0000; neighbours 6 O at 2.10–2.12 Å
Li ×1 at 0.5000 0.5000 0.0000; neighbours 6 O at 2.02–2.04 Å
Mn ×2 at 0.9976 0.8748 0.6293; neighbours 6 O at 1.87–1.95 Å
Co ×1 at 0.5000 0.0000 0.5000; neighbours 6 O at 1.91 Å
Co ×2 at 0.5024 0.2494 0.2477; neighbours 6 O at 1.86–1.98 Å
Co ×2 at 0.0016 0.3755 0.1225; neighbours 6 O at 1.88–1.99 Å
O ×2 at 0.2388 0.8341 0.4471; neighbours 1 Co at 1.92 Å, 2 Mn at 1.94 Å, 3 Li at 2.07–2.34 Å
O ×2 at 0.7447 0.9569 0.3244; neighbours 1 Mn at 1.89 Å, 2 Co at 1.91–1.96 Å, 3 Li at 2.03–2.29 Å
O ×2 at 0.7441 0.7123 0.5682; neighbours 1 Mn at 1.91 Å, 2 Co at 1.91–1.98 Å, 3 Li at 2.10–2.17 Å
O ×2 at 0.2440 0.0779 0.1984; neighbours 1 Mn at 1.87 Å, 2 Co at 1.92–1.98 Å, 3 Li at 2.05–2.16 Å
O ×2 at 0.7501 0.1944 0.0786; neighbours 2 Co at 1.86–1.91 Å, 4 Li at 1.98–2.10 Å
O ×2 at 0.2197 0.3313 0.9443; neighbours 2 Co at 1.88 Å, 4 Li at 1.92–2.11 Å
O ×2 at 0.7466 0.4642 0.8101; neighbours 2 Co at 1.87–1.92 Å, 4 Li at 1.92–2.11 Å
O ×2 at 0.2396 0.5879 0.6915; neighbours 1 Mn at 1.88 Å, 2 Co at 1.92–1.99 Å, 3 Li at 2.05–2.12 Å
Volume 256.8 Å³ per formula unit, formation energy -60.06 eV per formula unit